# Relaxed crystal structures (calculated, from a machine-learned potential, ±0.03 eV per atom)

MgCd2Cl6O12
Space group P1 (No. 1), 42 atoms in the conventional cell
Cell: a = 6.840 Å, b = 9.548 Å, c = 13.790 Å, α = 87.53 °, β = 83.26 °, γ = 75.89 °
Mg ×1 at 0.0918 0.9903 0.0042
Mg ×1 at 0.9074 0.6299 0.4829
Cd ×1 at 0.9773 0.0629 0.4731
Cd ×1 at 0.4919 0.9436 0.5114
Cd ×1 at 0.6907 0.3675 0.0049
Cd ×1 at 0.1770 0.5577 0.0173
Cl ×1 at 0.8688 0.8539 0.3942
Cl ×1 at 0.1576 0.9730 0.6207
Cl ×1 at 0.4355 0.4648 0.8778
Cl ×1 at 0.0133 0.2266 0.0692
Cl ×1 at 0.3107 0.9913 0.3623
Cl ×1 at 0.6220 0.1544 0.5482
Cl ×1 at 0.8417 0.5828 0.9656
Cl ×1 at 0.4025 0.4298 0.1383
Cl ×1 at 0.0291 0.3136 0.4010
Cl ×1 at 0.5326 0.6302 0.6380
Cl ×1 at 0.7221 0.1385 0.8961
Cl ×1 at 0.1129 0.8108 0.1712
O ×1 at 0.6617 0.9068 0.7427
O ×1 at 0.7084 0.1799 0.2865
O ×1 at 0.8471 0.5229 0.2158
O ×1 at 0.8983 0.3957 0.7499
O ×1 at 0.8494 0.9886 0.9462
O ×1 at 0.1579 0.7867 0.0481
O ×1 at 0.8604 0.4494 0.4545
O ×1 at 0.6478 0.7262 0.5545
O ×1 at 0.4032 0.9952 0.0512
O ×1 at 0.2606 0.0319 0.8646
O ×1 at 0.0719 0.5878 0.6105
O ×1 at 0.2273 0.5927 0.4136
O ×1 at 0.6713 0.8691 0.1081
O ×1 at 0.3117 0.1871 0.7531
O ×1 at 0.0995 0.6545 0.7536
O ×1 at 0.5164 0.4397 0.3876
O ×1 at 0.6475 0.8235 0.8101
O ×1 at 0.6718 0.1102 0.2231
O ×1 at 0.7261 0.6257 0.2528
O ×1 at 0.8787 0.3210 0.6849
O ×1 at 0.5206 0.8697 0.0660
O ×1 at 0.2133 0.1629 0.8309
O ×1 at 0.0100 0.6811 0.6795
O ×1 at 0.3478 0.4701 0.4356
Volume 433.6 Å³ per formula unit, formation energy -9.87 eV per formula unit

---

CrP4O12
Space group C2/c (No. 15), 68 atoms in the conventional cell
Cell: a = 11.406 Å, b = 8.084 Å, c = 9.614 Å, β = 116.66 °
Cr ×4 at 0.2500 0.7500 0.0000
P ×8 at 0.4912 0.7589 0.5288
P ×8 at 0.6866 0.9925 0.1987
O ×8 at 0.7203 0.4007 0.8324
O ×8 at 0.4447 0.0917 0.3481
O ×8 at 0.8538 0.6592 0.9163
O ×8 at 0.7345 0.9331 0.3613
O ×8 at 0.9733 0.8903 0.0982
O ×8 at 0.4276 0.7611 0.0640
Volume 198.0 Å³ per formula unit, formation energy -37.92 eV per formula unit


# Relaxed crystal structures (±0.05 eV per atom)

### MgHg8N4O16
Space group P1 (No. 1), 29 atoms in the conventional cell
Cell: a = 5.270 Å, b = 6.758 Å, c = 13.426 Å, α = 76.93 °, β = 83.88 °, γ = 87.07 °
Mg ×1 at 0.2419 0.3162 0.0600; neighbours 5 O at 1.96–2.19 Å
Hg ×1 at 0.9021 0.7622 0.7229; neighbours 3 O at 2.01–2.72 Å
Hg ×1 at 0.8892 0.2500 0.7270; neighbours 4 O at 1.99–2.79 Å
Hg ×1 at 0.1864 0.3222 0.2961; neighbours 6 O at 2.06–2.77 Å
Hg ×1 at 0.1708 0.8438 0.2663; neighbours 3 O at 1.99–2.63 Å
Hg ×1 at 0.7335 0.5604 0.4497; neighbours 1 O at 2.15 Å, 1 Hg at 2.51 Å
Hg ×1 at 0.4355 0.7935 0.9223; neighbours 1 O at 2.72 Å
Hg ×1 at 0.3086 0.5458 0.5550; neighbours 1 O at 2.13 Å, 1 Hg at 2.51 Å
Hg ×1 at 0.9158 0.9686 0.0277
N ×1 at 0.6629 0.0738 0.3818; neighbours 3 O at 1.24–1.26 Å
N ×1 at 0.7272 0.5011 0.1279; neighbours 3 O at 1.23–1.28 Å
N ×1 at 0.3188 0.3425 0.8687; neighbours 3 O at 1.23–1.27 Å
N ×1 at 0.4201 0.0257 0.6107; neighbours 3 O at 1.24–1.26 Å
O ×1 at 0.6048 0.6052 0.1811; neighbours 1 N at 1.23 Å
O ×1 at 0.6793 0.2578 0.3356; neighbours 1 N at 1.26 Å, 2 Hg at 2.70 Å
O ×1 at 0.3735 0.3651 0.7759; neighbours 1 N at 1.23 Å
O ×1 at 0.4016 0.8438 0.6602; neighbours 1 N at 1.26 Å, 1 Hg at 2.72 Å
O ×1 at 0.8611 0.9673 0.8109; neighbours 3 Hg at 1.99–2.72 Å
O ×1 at 0.9427 0.5393 0.6401; neighbours 3 Hg at 2.05–2.13 Å
O ×1 at 0.2417 0.1311 0.1953; neighbours 1 Mg at 1.96 Å, 2 Hg at 1.99–2.06 Å
O ×1 at 0.0998 0.5686 0.3608; neighbours 3 Hg at 2.03–2.15 Å
O ×1 at 0.4698 0.2531 0.9326; neighbours 1 N at 1.26 Å, 1 Mg at 2.10 Å
O ×1 at 0.2227 0.1263 0.5841; neighbours 1 N at 1.25 Å, 1 Hg at 2.71 Å
O ×1 at 0.8613 0.9735 0.4066; neighbours 1 N at 1.25 Å, 1 Hg at 2.63 Å
O ×1 at 0.6224 0.3938 0.0808; neighbours 1 N at 1.25 Å, 1 Mg at 2.16 Å
O ×1 at 0.1097 0.4085 0.9065; neighbours 1 N at 1.27 Å, 1 Mg at 2.19 Å
O ×1 at 0.6344 0.1023 0.5886; neighbours 1 N at 1.24 Å, 1 Hg at 2.79 Å
O ×1 at 0.9703 0.5061 0.1175; neighbours 1 N at 1.28 Å, 1 Mg at 2.08 Å, 1 Hg at 2.77 Å
O ×1 at 0.4498 0.9952 0.4019; neighbours 1 N at 1.24 Å, 1 Hg at 2.74 Å
Volume 462.9 Å³ per formula unit, formation energy -13.31 eV per formula unit

---

### Nb
Space group Imma (No. 74), 24 atoms in the conventional cell
Cell: a = 5.057 Å, b = 11.679 Å, c = 7.452 Å
Nb ×8 at 0.5000 0.1202 0.4497; neighbours 15 Nb at 2.83–3.91 Å
Nb ×4 at 0.0000 0.2500 0.3962; neighbours 14 Nb at 2.92–3.37 Å
Nb ×8 at 0.0000 0.4639 0.6590; neighbours 13 Nb at 2.52–3.37 Å
Nb ×4 at 0.2500 0.2500 0.7500; neighbours 12 Nb at 2.53–2.98 Å
Volume 18.3 Å³ per formula unit, formation energy 0.17 eV per formula unit

---

### MgTiCo2
Space group Fm-3m (No. 225), 16 atoms in the conventional cell
Cell: a = 5.942 Å
Mg ×4 at 0.5000 0.0000 0.0000; neighbours 8 Co at 2.57 Å, 6 Ti at 2.97 Å
Ti ×4 at 0.5000 0.0000 0.5000; neighbours 8 Co at 2.57 Å, 6 Mg at 2.97 Å
Co ×8 at 0.7500 0.2500 0.2500; neighbours 4 Ti at 2.57 Å, 4 Mg at 2.57 Å, 6 Co at 2.97 Å
Volume 52.4 Å³ per formula unit, formation energy -0.81 eV per formula unit
Same arrangement of atoms: ScAu2Hg, Ta2MoPt, Zr2TcPd, LiPd2Zn

---

### LiNiCu2
Space group I4/mmm (No. 139), 8 atoms in the conventional cell
Cell: a = 3.673 Å, c = 6.795 Å
Li ×2 at 0.5000 0.5000 0.5000; neighbours 8 Cu at 2.50 Å, 4 Ni at 2.60 Å
Cu ×4 at 0.5000 0.0000 0.2500; neighbours 4 Ni at 2.50 Å, 4 Li at 2.50 Å, 4 Cu at 2.60 Å
Ni ×2 at 0.5000 0.5000 0.0000; neighbours 8 Cu at 2.50 Å, 4 Li at 2.60 Å
Volume 45.8 Å³ per formula unit, formation energy 0.16 eV per formula unit
Same arrangement of atoms: FeRh2Sb, MgPd2Au, CoRh2Sb, MnPt2Zn

---

### Ba10MgMn6O24F2
Space group P-1 (No. 2), 43 atoms in the conventional cell
Cell: a = 7.797 Å, b = 10.345 Å, c = 10.353 Å, α = 61.17 °, β = 87.56 °, γ = 89.13 °
Ba ×2 at 0.5066 0.3394 0.8225; neighbours 9 O at 2.69–3.37 Å
Ba ×2 at 0.9938 0.6753 0.1376; neighbours 9 O at 2.67–3.21 Å
Ba ×2 at 0.2588 0.9938 0.7581; neighbours 1 F at 2.57 Å, 6 O at 2.62–2.96 Å
Ba ×2 at 0.2351 0.2580 0.2613; neighbours 1 F at 2.58 Å, 7 O at 2.66–3.58 Å
Ba ×2 at 0.2503 0.7749 0.4787; neighbours 1 F at 2.57 Å, 8 O at 2.58–3.62 Å
Mg ×1 at 0.0000 0.5000 0.5000; neighbours 6 O at 2.12–2.15 Å
Mn ×2 at 0.2678 0.6042 0.8629; neighbours 4 O at 1.69–1.70 Å
Mn ×2 at 0.2727 0.3689 0.5328; neighbours 4 O at 1.75–1.82 Å
Mn ×2 at 0.2464 0.0332 0.1024; neighbours 4 O at 1.68–1.70 Å
O ×2 at 0.2733 0.6880 0.9690; neighbours 1 Mn at 1.70 Å, 3 Ba at 2.70–2.85 Å
O ×2 at 0.2056 0.5071 0.3521; neighbours 1 Mn at 1.82 Å, 1 Mg at 2.15 Å, 4 Ba at 2.68–3.62 Å
O ×2 at 0.2361 0.8503 0.1631; neighbours 1 Mn at 1.68 Å, 3 Ba at 2.74–2.98 Å
O ×2 at 0.2623 0.4170 0.9688; neighbours 1 Mn at 1.70 Å, 3 Ba at 2.66–2.73 Å
O ×2 at 0.2230 0.4773 0.6191; neighbours 1 Mn at 1.77 Å, 1 Mg at 2.12 Å, 3 Ba at 2.70–2.96 Å
O ×2 at 0.2600 0.1316 0.9147; neighbours 1 Mn at 1.70 Å, 3 Ba at 2.62–2.69 Å
O ×2 at 0.4397 0.6487 0.7422; neighbours 1 Mn at 1.70 Å, 3 Ba at 2.72–2.94 Å
O ×2 at 0.4452 0.2508 0.6139; neighbours 1 Mn at 1.75 Å, 3 Ba at 2.58–2.78 Å
O ×2 at 0.4103 0.0806 0.1729; neighbours 1 Mn at 1.69 Å, 4 Ba at 2.71–3.42 Å
O ×2 at 0.9095 0.3442 0.2381; neighbours 1 Mn at 1.69 Å, 3 Ba at 2.66–3.13 Å
O ×2 at 0.9262 0.7264 0.4173; neighbours 1 Mn at 1.77 Å, 1 Mg at 2.15 Å, 4 Ba at 2.74–3.58 Å
O ×2 at 0.9317 0.9026 0.8459; neighbours 1 Mn at 1.70 Å, 3 Ba at 2.70–2.85 Å
F ×2 at 0.2443 0.0110 0.5027; neighbours 3 Ba at 2.57 Å
Volume 730.9 Å³ per formula unit, formation energy -111.30 eV per formula unit

---

### Mg5Tb9Ni4
Space group P4/mmm (No. 123), 18 atoms in the conventional cell
Cell: a = 10.839 Å, c = 3.648 Å
Tb ×4 at 0.3239 0.3239 0.5000; neighbours 2 Ni at 2.75 Å, 6 Mg at 3.26–3.28 Å, 6 Tb at 3.55–3.82 Å
Tb ×4 at 0.0000 0.2780 0.5000; neighbours 4 Ni at 2.91 Å, 4 Mg at 3.40 Å, 9 Tb at 3.52–4.81 Å
Tb ×1 at 0.0000 0.0000 0.0000; neighbours 4 Ni at 2.91 Å, 10 Tb at 3.52–3.65 Å
Mg ×4 at 0.5000 0.1443 0.0000; neighbours 1 Mg at 3.13 Å, 8 Tb at 3.28–3.40 Å
Mg ×1 at 0.5000 0.5000 0.0000; neighbours 8 Tb at 3.26 Å
Ni ×4 at 0.1897 0.1897 0.0000; neighbours 7 Tb at 2.75–2.91 Å
Volume 428.6 Å³ per formula unit, formation energy -4.41 eV per formula unit

---

### SnHC2O3
Space group C2/m (No. 12), 56 atoms in the conventional cell
Cell: a = 12.533 Å, b = 7.829 Å, c = 8.272 Å, β = 121.57 °
Sn ×4 at 0.8069 0.0000 0.6563; neighbours 4 O at 2.06–2.40 Å
Sn ×4 at 0.5000 0.7886 0.5000; neighbours 4 O at 2.11–2.52 Å
H ×8 at 0.8795 0.8977 0.0380; neighbours 1 O at 0.99 Å
C ×8 at 0.3168 0.0931 0.8199; neighbours 1 O at 1.25 Å, 2 C at 1.46 Å
C ×8 at 0.3835 0.0932 0.0271; neighbours 1 O at 1.25 Å, 2 C at 1.46 Å
O ×8 at 0.2741 0.2030 0.6907; neighbours 1 C at 1.25 Å, 1 Sn at 2.40 Å
O ×8 at 0.4240 0.2078 0.1511; neighbours 1 C at 1.25 Å, 1 Sn at 2.52 Å
O ×4 at 0.8438 0.0000 0.9574; neighbours 2 H at 0.99 Å, 1 Sn at 2.28 Å
O ×4 at 0.6171 0.0000 0.5466; neighbours 3 Sn at 2.06–2.11 Å
Volume 86.4 Å³ per formula unit, formation energy -6.38 eV per formula unit

---

### Li2Hf2O5
Space group C2/c (No. 15), 36 atoms in the conventional cell
Cell: a = 9.060 Å, b = 6.452 Å, c = 7.512 Å, β = 114.18 °
Li ×8 at 0.9856 0.8013 0.5426; neighbours 4 O at 1.98–2.09 Å
Hf ×8 at 0.7517 0.4707 0.3804; neighbours 6 O at 2.02–2.14 Å
O ×4 at 0.7500 0.2500 0.0000; neighbours 2 Hf at 2.02 Å, 2 Li at 2.05 Å
O ×8 at 0.2781 0.6453 0.3692; neighbours 1 Li at 1.99 Å, 3 Hf at 2.11–2.14 Å
O ×4 at 0.0000 0.9740 0.2500; neighbours 2 Hf at 2.08 Å, 2 Li at 2.09 Å
O ×4 at 0.0000 0.5000 0.5000; neighbours 2 Li at 1.98 Å, 2 Hf at 2.06 Å
Volume 100.1 Å³ per formula unit, formation energy -29.26 eV per formula unit